Crystal structures (calculated, from a machine-learned potential, ±0.07 eV per atom)

### LiFePO4
Space group P6_5 (No. 170), 168 atoms in the conventional cell
Cell: a = 9.981 Å, c = 22.526 Å
Li ×6 at 0.9393 0.9615 0.6445; neighbours 3 O at 1.81–1.87 Å
Li ×6 at 0.6211 0.5457 0.0689; neighbours 4 O at 1.93–2.10 Å
Li ×6 at 0.5396 0.4562 0.4229; neighbours 4 O at 1.93–2.28 Å
Li ×6 at 0.4660 0.4916 0.7686; neighbours 4 O at 1.93–2.22 Å
Fe ×6 at 0.7910 0.6624 0.8302; neighbours 5 O at 1.97–2.48 Å
Fe ×6 at 0.8967 0.7087 0.1790; neighbours 4 O at 1.97–2.05 Å
Fe ×6 at 0.7811 0.6059 0.5492; neighbours 5 O at 2.01–2.28 Å
Fe ×6 at 0.7069 0.3769 0.9817; neighbours 5 O at 1.97–2.34 Å
P ×6 at 0.8462 0.7013 0.9665; neighbours 4 O at 1.53 Å
P ×6 at 0.7678 0.6317 0.6825; neighbours 4 O at 1.53–1.55 Å
P ×6 at 0.8835 0.6452 0.3127; neighbours 4 O at 1.52–1.55 Å
P ×6 at 0.6835 0.3799 0.1730; neighbours 4 O at 1.53–1.56 Å
O ×6 at 0.7035 0.7172 0.9554; neighbours 1 P at 1.53 Å, 1 Fe at 2.01 Å, 1 Li at 2.28 Å
O ×6 at 0.9846 0.8600 0.9838; neighbours 1 P at 1.54 Å, 1 Li at 1.85 Å, 1 Fe at 1.98 Å
O ×6 at 0.6772 0.6599 0.7318; neighbours 1 P at 1.54 Å, 1 Li at 2.10 Å, 2 Fe at 2.12–2.48 Å
O ×6 at 0.9203 0.7801 0.6691; neighbours 1 P at 1.53 Å, 1 Li at 1.81 Å, 1 Fe at 2.03 Å
O ×6 at 0.9932 0.7929 0.3486; neighbours 1 P at 1.55 Å, 1 Li at 1.87 Å, 1 Fe at 2.03 Å
O ×6 at 0.7352 0.6523 0.3008; neighbours 1 P at 1.54 Å, 1 Li at 1.93 Å, 1 Fe at 2.01 Å
O ×6 at 0.6668 0.5770 0.6258; neighbours 1 P at 1.55 Å, 2 Fe at 2.01–2.34 Å
O ×6 at 0.8828 0.6387 0.9102; neighbours 1 P at 1.54 Å, 1 Li at 2.02 Å, 1 Fe at 2.09 Å
O ×6 at 0.9594 0.6498 0.2527; neighbours 1 P at 1.54 Å, 1 Fe at 1.97 Å, 1 Li at 2.03 Å
O ×6 at 0.6110 0.4522 0.8332; neighbours 1 P at 1.54 Å, 1 Fe at 1.97 Å, 1 Li at 2.22 Å
O ×6 at 0.6991 0.5264 0.1452; neighbours 1 P at 1.53 Å, 1 Li at 1.93 Å, 1 Fe at 2.05 Å
O ×6 at 0.8127 0.5849 0.0173; neighbours 1 P at 1.54 Å, 1 Fe at 1.97 Å, 1 Li at 2.10 Å
O ×6 at 0.6794 0.4493 0.4807; neighbours 1 P at 1.53 Å, 1 Li at 1.94 Å, 1 Fe at 2.07 Å
O ×6 at 0.7980 0.4994 0.6984; neighbours 1 P at 1.54 Å, 1 Li at 1.93 Å, 1 Fe at 2.05 Å
O ×6 at 0.8558 0.5014 0.3465; neighbours 1 P at 1.52 Å, 1 Li at 2.09 Å, 1 Fe at 2.10 Å
O ×6 at 0.6331 0.3754 0.2389; neighbours 1 P at 1.56 Å, 2 Fe at 2.01–2.28 Å, 1 Li at 2.12 Å
Volume 81.0 Å³ per formula unit, formation energy −16.13 eV per formula unit

### Al3CrO6
Space group Pc (No. 7), 20 atoms in the conventional cell
Cell: a = 5.165 Å, b = 4.802 Å, c = 7.067 Å, β = 95.72 °
Al ×2 at 0.2938 0.5015 0.8529; neighbours 6 O at 1.83–2.00 Å
Al ×2 at 0.8008 0.0016 0.8504; neighbours 6 O at 1.85–1.97 Å
Al ×2 at 0.2046 0.0023 0.6469; neighbours 6 O at 1.86–2.01 Å
Cr ×2 at 0.6992 0.5018 0.6498; neighbours 6 O at 1.94–2.00 Å
O ×2 at 0.6472 0.6635 0.8980; neighbours 2 Al at 1.85–1.98 Å, 2 Cr at 1.94–1.96 Å
O ×2 at 0.8522 0.8613 0.5955; neighbours 3 Al at 1.85–1.97 Å, 1 Cr at 1.95 Å
O ×2 at 0.1534 0.8433 0.9031; neighbours 4 Al at 1.84–2.01 Å
O ×2 at 0.3393 0.6538 0.5949; neighbours 3 Al at 1.86–2.00 Å, 1 Cr at 2.00 Å
O ×2 at 0.4999 0.1904 0.7535; neighbours 3 Al at 1.87–2.00 Å, 1 Cr at 2.00 Å
O ×2 at 0.0096 0.3008 0.7551; neighbours 3 Al at 1.83–1.96 Å, 1 Cr at 1.95 Å
Volume 87.2 Å³ per formula unit, formation energy −31.88 eV per formula unit

### ThRe2
Space group P6_3/mmc (No. 194), 12 atoms in the conventional cell
Cell: a = 5.449 Å, c = 9.121 Å
Th ×4 at 0.3333 0.6667 0.0626; neighbours 12 Re at 3.20–3.24 Å, 4 Th at 3.35–3.42 Å
Re ×2 at 0.0000 0.0000 0.0000; neighbours 6 Re at 2.78 Å, 6 Th at 3.20 Å
Re ×6 at 0.8308 0.6616 0.2500; neighbours 6 Re at 2.68–2.78 Å, 6 Th at 3.22–3.24 Å
Volume 58.6 Å³ per formula unit, formation energy −0.21 eV per formula unit

### Na5P3O10
Space group C2/c (No. 15), 72 atoms in the conventional cell
Cell: a = 15.895 Å, b = 5.186 Å, c = 11.148 Å, β = 92.98 °
Na ×8 at 0.9613 0.2609 0.0391; neighbours 6 O at 2.27–2.67 Å
Na ×8 at 0.6589 0.7674 0.2079; neighbours 6 O at 2.28–2.69 Å
Na ×4 at 0.7500 0.7500 0.5000; neighbours 6 O at 2.31–2.76 Å
P ×8 at 0.6465 0.6971 0.9010; neighbours 4 O at 1.50–1.68 Å
P ×4 at 0.0000 0.3036 0.7500; neighbours 4 O at 1.49–1.59 Å
O ×8 at 0.7196 0.4466 0.3527; neighbours 1 P at 1.50 Å, 3 Na at 2.28–2.48 Å
O ×8 at 0.6185 0.5917 0.0192; neighbours 1 P at 1.52 Å, 4 Na at 2.30–2.76 Å
O ×8 at 0.5387 0.0472 0.1523; neighbours 1 P at 1.49 Å, 3 Na at 2.27–2.45 Å
O ×8 at 0.5665 0.3973 0.3066; neighbours 2 P at 1.59–1.68 Å, 2 Na at 2.61–2.69 Å
O ×8 at 0.8499 0.5132 0.1075; neighbours 1 P at 1.51 Å, 3 Na at 2.36–2.43 Å
Volume 229.5 Å³ per formula unit, formation energy −45.75 eV per formula unit

### Li6N4S
Space group P4_2/nmc (No. 137), 22 atoms in the conventional cell, origin choice 2
Cell: a = 6.223 Å, c = 4.806 Å
Li ×4 at 0.2500 0.2500 0.3947; neighbours 4 N at 1.95–2.34 Å
Li ×8 at 0.4620 0.9620 0.2500; neighbours 4 N at 2.03 Å
S ×2 at 0.7500 0.2500 0.2500; neighbours 4 N at 1.60 Å
N ×8 at 0.5322 0.2500 0.0713; neighbours 1 S at 1.60 Å, 6 Li at 1.95–2.34 Å
Volume 93.0 Å³ per formula unit, formation energy −6.18 eV per formula unit

### GdOsGa3
Space group Pm-3m (No. 221), 15 atoms in the conventional cell
Cell: a = 6.399 Å
Gd ×3 at 0.5000 0.0000 0.0000; neighbours 10 Ga at 2.95–3.20 Å, 4 Os at 3.20 Å, 8 Gd at 4.52 Å
Ga ×8 at 0.2907 0.2907 0.2907; neighbours 3 Os at 2.65 Å, 3 Ga at 2.68 Å, 3 Gd at 2.95 Å
Ga ×1 at 0.0000 0.0000 0.0000; neighbours 6 Gd at 3.20 Å
Os ×3 at 0.0000 0.5000 0.5000; neighbours 8 Ga at 2.65 Å, 4 Gd at 3.20 Å
Volume 87.3 Å³ per formula unit, formation energy −2.72 eV per formula unit

### Na2Li2V3P2O13
Space group P2_1/c (No. 14), 88 atoms in the conventional cell
Cell: a = 9.892 Å, b = 11.970 Å, c = 8.694 Å, β = 92.23 °
Na ×4 at 0.8136 0.5519 0.8919; neighbours 7 O at 2.27–2.74 Å
Na ×4 at 0.7219 0.4235 0.6114; neighbours 7 O at 2.28–2.72 Å
Li ×4 at 0.7527 0.0741 0.7414; neighbours 5 O at 1.96–2.09 Å
Li ×4 at 0.6841 0.8073 0.9683; neighbours 4 O at 2.01–2.08 Å
V ×4 at 0.9614 0.8759 0.7527; neighbours 5 O at 1.63–2.03 Å
V ×4 at 0.7542 0.2726 0.9310; neighbours 5 O at 1.64–2.02 Å
V ×4 at 0.5207 0.8557 0.2618; neighbours 5 O at 1.64–2.04 Å
P ×4 at 0.9691 0.6307 0.6105; neighbours 4 O at 1.53–1.54 Å
P ×4 at 0.5270 0.8880 0.6402; neighbours 4 O at 1.53–1.55 Å
O ×4 at 0.9229 0.7132 0.7321; neighbours 1 P at 1.53 Å, 1 V at 1.99 Å, 1 Na at 2.64 Å
O ×4 at 0.9380 0.5125 0.6655; neighbours 1 P at 1.53 Å, 1 V at 2.03 Å, 2 Na at 2.41 Å
O ×4 at 0.8866 0.8472 0.9591; neighbours 1 P at 1.54 Å, 1 V at 2.00 Å, 1 Li at 2.06 Å
O ×4 at 0.8862 0.1374 0.3547; neighbours 2 V at 1.81–1.84 Å, 2 Na at 2.40–2.72 Å
O ×4 at 0.8776 0.3610 0.4133; neighbours 1 P at 1.54 Å, 1 V at 2.02 Å, 1 Li at 2.05 Å, 1 Na at 2.47 Å
O ×4 at 0.8436 0.5599 0.1513; neighbours 1 V at 1.63 Å, 1 Li at 2.01 Å, 1 Na at 2.27 Å
O ×4 at 0.7504 0.2178 0.6191; neighbours 1 V at 1.64 Å, 1 Li at 2.02 Å, 1 Na at 2.48 Å
O ×4 at 0.6479 0.5997 0.6637; neighbours 1 V at 1.64 Å, 1 Li at 2.07 Å, 2 Na at 2.28–2.59 Å
O ×4 at 0.6282 0.3946 0.8671; neighbours 1 P at 1.54 Å, 1 V at 1.98 Å, 2 Na at 2.47–2.63 Å
O ×4 at 0.6203 0.3354 0.3759; neighbours 2 V at 1.82–1.90 Å, 1 Li at 2.09 Å, 1 Na at 2.48 Å
O ×4 at 0.5847 0.6548 0.9878; neighbours 1 P at 1.55 Å, 1 V at 2.04 Å, 1 Li at 2.08 Å, 1 Na at 2.74 Å
O ×4 at 0.5784 0.4949 0.1809; neighbours 1 P at 1.53 Å, 1 Li at 1.96 Å, 1 V at 2.01 Å
O ×4 at 0.5720 0.6934 0.2706; neighbours 1 P at 1.55 Å, 1 V at 2.01 Å, 1 Li at 2.01 Å
Volume 257.2 Å³ per formula unit, formation energy −55.76 eV per formula unit

### MoFe11C4
Space group P1 (No. 1), 16 atoms in the conventional cell
Cell: a = 4.544 Å, b = 5.083 Å, c = 6.759 Å, α = 90.41 °, β = 90.78 °, γ = 90.56 °
Fe ×1 at 0.1659 0.0331 0.7459; neighbours 2 C at 1.97–2.03 Å, 11 Fe at 2.48–2.72 Å, 1 Mo at 2.57 Å
Fe ×1 at 0.6643 0.4590 0.2466; neighbours 2 C at 1.97 Å, 10 Fe at 2.52–2.73 Å, 2 Mo at 2.67–2.70 Å
Fe ×1 at 0.3410 0.5431 0.7522; neighbours 2 C at 1.97–1.99 Å, 11 Fe at 2.48–2.76 Å, 1 Mo at 2.54 Å
Fe ×1 at 0.8334 0.9617 0.2462; neighbours 2 C at 1.96 Å, 11 Fe at 2.52–2.75 Å, 1 Mo at 2.66 Å
Fe ×1 at 0.6628 0.1708 0.9182; neighbours 3 C at 1.99–2.61 Å, 9 Fe at 2.43–2.71 Å, 2 Mo at 2.56–2.60 Å
Fe ×1 at 0.8404 0.6750 0.5635; neighbours 3 C at 2.00–2.26 Å, 11 Fe at 2.47–2.70 Å
Fe ×1 at 0.3431 0.8180 0.4395; neighbours 3 C at 1.98–2.21 Å, 11 Fe at 2.45–2.75 Å, 2 Mo at 3.67–3.70 Å
Fe ×1 at 0.3282 0.8230 0.0769; neighbours 3 C at 2.04–2.59 Å, 9 Fe at 2.45–2.67 Å, 2 Mo at 2.63–2.67 Å
Fe ×1 at 0.8228 0.6865 0.9284; neighbours 3 C at 2.03–2.52 Å, 10 Fe at 2.47–2.76 Å, 3 Mo at 2.60–3.65 Å
Fe ×1 at 0.1658 0.3247 0.4434; neighbours 3 C at 2.02–2.33 Å, 10 Fe at 2.47–2.73 Å, 1 Mo at 2.57 Å
Fe ×1 at 0.6667 0.1810 0.5594; neighbours 3 C at 1.99–2.20 Å, 11 Fe at 2.43–2.72 Å
Mo ×1 at 0.1626 0.3171 0.0624; neighbours 3 C at 2.15–2.35 Å, 15 Fe at 2.54–3.70 Å
C ×1 at 0.5612 0.8779 0.7311; neighbours 8 Fe at 1.97–2.59 Å
C ×1 at 0.0548 0.6310 0.2661; neighbours 7 Fe at 1.97–2.52 Å, 1 Mo at 2.16 Å
C ×1 at 0.9421 0.3765 0.7490; neighbours 7 Fe at 1.99–2.33 Å, 1 Mo at 2.35 Å
C ×1 at 0.4447 0.1214 0.2710; neighbours 7 Fe at 1.96–2.61 Å, 1 Mo at 2.15 Å
Volume 156.1 Å³ per formula unit, formation energy 1.90 eV per formula unit